## Crystal structures (computed, ±0.7 kcal/mol per atom)

Nb6SI9
Space group P-1 (No. 2), 32 atoms in the conventional cell
Cell: a = 9.949 Å, b = 10.432 Å, c = 11.565 Å, α = 106.05 °, β = 104.21 °, γ = 112.40 °
Nb ×2 at 0.6126 0.7469 0.0422
Nb ×2 at 0.1075 0.9749 0.6791
Nb ×2 at 0.9807 0.1521 0.5944
Nb ×2 at 0.7606 0.8425 0.4729
Nb ×2 at 0.4770 0.5593 0.1901
Nb ×2 at 0.3141 0.4847 0.9268
S ×2 at 0.2607 0.2433 0.7487
I ×2 at 0.3308 0.9421 0.5753
I ×2 at 0.5767 0.3435 0.2211
I ×2 at 0.1038 0.3387 0.4623
I ×2 at 0.1703 0.3071 0.0592
I ×2 at 0.2420 0.9370 0.9071
I ×2 at 0.5513 0.3606 0.5645
I ×2 at 0.0035 0.5765 0.2248
I ×2 at 0.3642 0.7521 0.1220
I ×2 at 0.8539 0.9923 0.7453
Volume 489.9 Å³ per formula unit, formation energy -243 kcal/mol

---

BaSrBiSbO6
Space group P222 (No. 16), 40 atoms in the conventional cell
Cell: a = 8.394 Å, b = 8.446 Å, c = 8.476 Å
Ba ×1 at 0.0000 0.0000 0.5000
Ba ×1 at 0.5000 0.5000 0.0000
Ba ×1 at 0.0000 0.5000 0.0000
Ba ×1 at 0.5000 0.0000 0.0000
Sr ×1 at 0.5000 0.5000 0.5000
Sr ×1 at 0.0000 0.0000 0.0000
Sr ×1 at 0.5000 0.0000 0.5000
Sr ×1 at 0.0000 0.5000 0.5000
Bi ×4 at 0.7518 0.7500 0.2554
Sb ×4 at 0.2484 0.2503 0.7434
O ×4 at 0.2043 0.2688 0.5124
O ×4 at 0.0180 0.2056 0.7813
O ×4 at 0.2888 0.0199 0.7181
O ×4 at 0.2817 0.2402 0.9739
O ×4 at 0.4786 0.2886 0.7064
O ×4 at 0.2088 0.4821 0.7546
Volume 150.2 Å³ per formula unit, formation energy -523 kcal/mol